Crystal structure (computed, machine-learned potential, ±0.7 kcal/mol per atom)

### Cr7Te8
Space group C2/m (No. 12), 30 atoms in the conventional cell
Cell: a = 12.533 Å, b = 8.047 Å, c = 9.299 Å, β = 131.72 °
Cr ×4 at 0.0000 0.7317 0.5000; neighbours 6 Te at 2.76–2.87 Å, 2 Cr at 3.14 Å
Cr ×4 at 0.7500 0.7500 0.5000; neighbours 6 Te at 2.76–2.85 Å, 2 Cr at 3.14 Å
Cr ×4 at 0.2378 0.5000 0.9923; neighbours 6 Te at 2.74–2.87 Å, 1 Cr at 3.24 Å
Cr ×2 at 0.5000 0.5000 0.0000; neighbours 6 Te at 2.81 Å, 2 Cr at 3.24 Å
Te ×4 at 0.9643 0.0000 0.6678; neighbours 6 Cr at 2.81–2.87 Å
Te ×8 at 0.7883 0.7538 0.8328; neighbours 5 Cr at 2.76–2.81 Å
Te ×4 at 0.9523 0.5000 0.6707; neighbours 5 Cr at 2.74–2.76 Å
Volume 350.0 Å³ per formula unit, formation energy -100 kcal/mol

Crystal structures (±0.03 eV/atom)

### K2Fe2S3O12
Space group P2_13 (No. 198), 76 atoms in the conventional cell
Cell: a = 9.951 Å
K ×4 at 0.6850 0.1850 0.3150; neighbours 15 O at 2.84–3.30 Å
K ×4 at 0.9487 0.5513 0.4487; neighbours 12 O at 2.82–3.53 Å
Fe ×4 at 0.3342 0.3342 0.3342; neighbours 6 O at 2.09 Å
Fe ×4 at 0.5920 0.5920 0.5920; neighbours 6 O at 2.11 Å
S ×12 at 0.2784 0.6234 0.5170; neighbours 4 O at 1.46 Å
O ×12 at 0.2517 0.5907 0.6579; neighbours 1 S at 1.46 Å, 1 Fe at 2.09 Å, 1 K at 2.84 Å
O ×12 at 0.2556 0.5016 0.4360; neighbours 1 S at 1.47 Å, 1 Fe at 2.10 Å, 3 K at 3.10–3.17 Å
O ×12 at 0.9995 0.5823 0.1717; neighbours 1 S at 1.48 Å, 1 Fe at 2.11 Å, 2 K at 2.82–3.30 Å
O ×12 at 0.3142 0.2737 0.9667; neighbours 1 S at 1.47 Å, 1 Fe at 2.12 Å, 3 K at 2.94–3.53 Å
Volume 246.3 Å³ per formula unit, formation energy -1.832 eV/atom
Same arrangement of atoms: K2Zn2S3O12, Rb2Be3Co2F12, K2Mg2S3O12, Rb2Cd2S3O12

### Mo15Se19
Space group C2/c (No. 15), 136 atoms in the conventional cell
Cell: a = 16.422 Å, b = 9.421 Å, c = 20.319 Å, β = 105.58 °
Mo ×8 at 0.4188 0.8319 0.7499; neighbours 4 Se at 2.52–2.57 Å, 6 Mo at 2.67–2.82 Å
Mo ×8 at 0.6544 0.3472 0.9396; neighbours 5 Se at 2.52–2.59 Å, 4 Mo at 2.65–2.83 Å
Mo ×8 at 0.4540 0.9138 0.6328; neighbours 5 Se at 2.53–2.71 Å, 4 Mo at 2.68–2.82 Å
Mo ×8 at 0.2805 0.0894 0.5597; neighbours 5 Se at 2.55–2.60 Å, 4 Mo at 2.65–2.82 Å
Mo ×8 at 0.1835 0.3148 0.5609; neighbours 5 Se at 2.52–2.59 Å, 4 Mo at 2.66–2.83 Å
Mo ×8 at 0.8832 0.8421 0.1328; neighbours 5 Se at 2.53–2.71 Å, 4 Mo at 2.68–2.82 Å
Mo ×8 at 0.9539 0.8207 0.3673; neighbours 5 Se at 2.53–2.71 Å, 4 Mo at 2.68–2.82 Å
Mo ×4 at 0.0000 0.9132 0.2500; neighbours 4 Se at 2.52–2.57 Å, 6 Mo at 2.67–2.82 Å
Se ×8 at 0.3804 0.5645 0.9529; neighbours 4 Mo at 2.54–2.60 Å
Se ×8 at 0.0688 0.3765 0.4537; neighbours 4 Mo at 2.54–2.60 Å
Se ×8 at 0.4817 0.4356 0.6448; neighbours 4 Mo at 2.52–2.62 Å
Se ×8 at 0.0730 0.7499 0.4694; neighbours 3 Mo at 2.53 Å
Se ×8 at 0.2541 0.0623 0.9524; neighbours 4 Mo at 2.55–2.61 Å
Se ×8 at 0.1997 0.3832 0.8549; neighbours 4 Mo at 2.52–2.62 Å
Se ×8 at 0.3434 0.5926 0.7500; neighbours 4 Mo at 2.57–2.71 Å
Se ×8 at 0.3867 0.0668 0.3547; neighbours 4 Mo at 2.52–2.62 Å
Se ×4 at 0.5000 0.0655 0.7500; neighbours 4 Mo at 2.57–2.71 Å
Se ×8 at 0.1960 0.7526 0.8370; neighbours 3 Mo at 2.52–2.55 Å
Volume 757.0 Å³ per formula unit, formation energy -0.528 eV/atom

### NaLi2V3O9
Space group C2 (No. 5), 120 atoms in the conventional cell
Cell: a = 17.867 Å, b = 8.791 Å, c = 9.795 Å, β = 108.14 °
Na ×4 at 0.8338 0.6277 0.3331; neighbours 6 O at 2.27–2.62 Å
Na ×2 at 0.0000 0.2082 0.5000; neighbours 6 O at 2.30–2.65 Å
Na ×2 at 0.0000 0.1270 0.0000; neighbours 6 O at 2.26–2.64 Å
Li ×4 at 0.6670 0.8386 0.1694; neighbours 6 O at 2.06–2.23 Å
Li ×4 at 0.6691 0.1959 0.1693; neighbours 4 O at 2.02–2.36 Å
Li ×4 at 0.8348 0.0022 0.3355; neighbours 6 O at 2.06–2.26 Å
Li ×2 at 0.5000 0.3363 0.5000; neighbours 6 O at 2.06–2.22 Å
Li ×2 at 0.0000 0.5064 0.0000; neighbours 6 O at 2.05–2.31 Å
V ×4 at 0.5973 0.5022 0.3050; neighbours 4 O at 1.64–1.82 Å
V ×4 at 0.7373 0.8191 0.5249; neighbours 4 O at 1.64–1.81 Å
V ×4 at 0.5947 0.8282 0.8121; neighbours 4 O at 1.64–1.80 Å
V ×4 at 0.7374 0.5136 0.0248; neighbours 4 O at 1.64–1.81 Å
V ×4 at 0.9282 0.8222 0.1390; neighbours 4 O at 1.64–1.80 Å
V ×4 at 0.5733 0.0149 0.3590; neighbours 4 O at 1.63–1.80 Å
O ×4 at 0.6469 0.9226 0.5033; neighbours 2 V at 1.80 Å, 1 Na at 2.37 Å
O ×4 at 0.7259 0.6422 0.5664; neighbours 1 V at 1.64 Å, 1 Li at 2.06 Å
O ×4 at 0.6071 0.6755 0.2508; neighbours 1 V at 1.64 Å, 1 Li at 2.09 Å, 1 Na at 2.64 Å
O ×4 at 0.6016 0.0304 0.2131; neighbours 1 V at 1.66 Å, 3 Li at 2.02–2.31 Å
O ×4 at 0.6848 0.3886 0.3225; neighbours 2 V at 1.80–1.82 Å, 1 Li at 2.22 Å
O ×4 at 0.7618 0.8247 0.3755; neighbours 1 V at 1.65 Å, 2 Li at 2.15–2.20 Å, 1 Na at 2.27 Å
O ×4 at 0.9276 0.0094 0.5459; neighbours 1 V at 1.65 Å, 2 Li at 2.13–2.21 Å, 1 Na at 2.30 Å
O ×4 at 0.6502 0.4006 0.0069; neighbours 2 V at 1.80 Å, 1 Li at 2.36 Å
O ×4 at 0.7373 0.0302 0.1242; neighbours 1 V at 1.66 Å, 3 Li at 2.03–2.26 Å
O ×4 at 0.7274 0.6832 0.0857; neighbours 1 V at 1.64 Å, 1 Li at 2.06 Å, 1 Na at 2.62 Å
O ×4 at 0.8147 0.4286 0.1671; neighbours 2 V at 1.79 Å, 1 Na at 2.34 Å
O ×4 at 0.9055 0.8249 0.2902; neighbours 1 V at 1.65 Å, 2 Li at 2.14–2.22 Å, 1 Na at 2.27 Å
O ×4 at 0.6024 0.6543 0.7571; neighbours 1 V at 1.64 Å, 1 Li at 2.12 Å, 1 Na at 2.65 Å
O ×4 at 0.9826 0.4122 0.3317; neighbours 2 V at 1.80 Å, 1 Na at 2.39 Å
O ×4 at 0.5644 0.1837 0.4216; neighbours 1 V at 1.63 Å, 1 Li at 2.06 Å, 1 Na at 2.57 Å
O ×4 at 0.9376 0.6463 0.0915; neighbours 1 V at 1.64 Å, 1 Li at 2.05 Å
O ×4 at 0.9277 0.3254 0.0364; neighbours 1 V at 1.65 Å, 2 Li at 2.15–2.20 Å, 1 Na at 2.26 Å
O ×4 at 0.5188 0.4229 0.1605; neighbours 2 V at 1.79 Å, 1 Na at 2.34 Å
Volume 182.7 Å³ per formula unit, formation energy -2.420 eV/atom